Relaxed crystal structures (computed, ±1.2 kcal/mol per atom)

Li4FeO4
Space group P-1 (No. 2), 18 atoms in the conventional cell
Cell: a = 5.043 Å, b = 5.296 Å, c = 7.660 Å, α = 70.09 °, β = 77.52 °, γ = 65.63 °
Li ×2 at 0.6932 0.8242 0.2934; neighbours 4 O at 1.93–2.00 Å
Li ×2 at 0.2471 0.7615 0.4998; neighbours 4 O at 2.00 Å
Li ×2 at 0.2503 0.9388 0.0671; neighbours 5 O at 1.96–2.32 Å
Li ×2 at 0.2420 0.4720 0.9205; neighbours 4 O at 1.95–2.01 Å
Fe ×2 at 0.7327 0.6073 0.7261; neighbours 4 O at 1.76–1.81 Å
O ×2 at 0.5712 0.8419 0.8691; neighbours 1 Fe at 1.76 Å, 4 Li at 1.93–1.99 Å
O ×2 at 0.8226 0.8303 0.5117; neighbours 1 Fe at 1.76 Å, 3 Li at 1.94–2.02 Å
O ×2 at 0.9730 0.3085 0.8912; neighbours 1 Fe at 1.81 Å, 5 Li at 1.97–2.09 Å
O ×2 at 0.5041 0.4414 0.6925; neighbours 1 Fe at 1.81 Å, 5 Li at 1.96–2.32 Å
Volume 87.3 Å³ per formula unit, formation energy −392 kcal/mol

---

GdZnAlGe2
Space group P3m1 (No. 156), 5 atoms in the conventional cell
Cell: a = 4.170 Å, c = 6.819 Å
Gd ×1 at 0.0000 0.0000 0.0091; neighbours 6 Ge at 2.94–2.98 Å, 3 Zn at 3.37 Å, 3 Al at 3.54 Å, 6 Gd at 4.17 Å
Al ×1 at 0.6667 0.3333 0.6295; neighbours 4 Ge at 2.55 Å, 3 Gd at 3.54 Å
Zn ×1 at 0.3333 0.6667 0.3546; neighbours 4 Ge at 2.50–2.71 Å, 3 Gd at 3.37 Å
Ge ×1 at 0.3333 0.6667 0.7513; neighbours 3 Al at 2.55 Å, 1 Zn at 2.71 Å, 3 Gd at 2.98 Å
Ge ×1 at 0.6667 0.3333 0.2556; neighbours 3 Zn at 2.50 Å, 1 Al at 2.55 Å, 3 Gd at 2.94 Å
Volume 102.7 Å³ per formula unit, formation energy −58 kcal/mol

* * *

### Hf2N2O
Space group P1 (No. 1), 40 atoms in the conventional cell
Cell: a = 8.675 Å, b = 8.691 Å, c = 8.699 Å, α = 109.32 °, β = 109.46 °, γ = 109.39 °
Hf ×1 at 0.4957 0.0023 0.0077; neighbours 4 N at 2.09–2.19 Å, 2 O at 2.21–2.23 Å
Hf ×1 at 0.2821 0.2428 0.0264; neighbours 4 N at 2.08–2.19 Å, 2 O at 2.19–2.31 Å
Hf ×1 at 0.2440 0.0272 0.2835; neighbours 4 N at 2.09–2.19 Å, 2 O at 2.21–2.25 Å
Hf ×1 at 0.7511 0.4570 0.2134; neighbours 3 N at 2.10–2.16 Å, 3 O at 2.14–2.18 Å
Hf ×1 at 0.5231 0.2787 0.7466; neighbours 3 N at 2.07–2.10 Å, 3 O at 2.16–2.28 Å
Hf ×1 at 0.0337 0.7884 0.7568; neighbours 4 N at 2.10–2.20 Å, 2 O at 2.20–2.22 Å
Hf ×1 at 0.5055 0.5127 0.5159; neighbours 3 N at 2.08 Å, 3 O at 2.22 Å
Hf ×1 at 0.0139 0.5058 0.0031; neighbours 4 N at 2.09–2.18 Å, 2 O at 2.24 Å
Hf ×1 at 0.7914 0.2514 0.5323; neighbours 4 N at 2.09–2.17 Å, 2 O at 2.17–2.29 Å
Hf ×1 at 0.0017 0.0086 0.5009; neighbours 5 N at 2.11–2.20 Å, 1 O at 2.26 Å
Hf ×1 at 0.2167 0.7468 0.4573; neighbours 4 N at 2.07–2.17 Å, 2 O at 2.16–2.28 Å
Hf ×1 at 0.4652 0.7184 0.2493; neighbours 5 N at 2.13–2.25 Å, 1 O at 2.22 Å
Hf ×1 at 0.9653 0.2175 0.2547; neighbours 4 N at 2.09–2.22 Å, 2 O at 2.18–2.21 Å
Hf ×1 at 0.2507 0.5339 0.7900; neighbours 5 N at 2.13–2.21 Å, 1 O at 2.22 Å
Hf ×1 at 0.7502 0.9624 0.7080; neighbours 4 N at 2.13–2.19 Å, 2 O at 2.16 Å
Hf ×1 at 0.7145 0.7510 0.9659; neighbours 4 N at 2.10–2.25 Å, 2 O at 2.13–2.24 Å
N ×1 at 0.2735 0.0308 0.5452; neighbours 4 Hf at 2.07–2.19 Å
N ×1 at 0.4927 0.2335 0.9588; neighbours 4 Hf at 2.09–2.19 Å
N ×1 at 0.0081 0.4635 0.2349; neighbours 4 Hf at 2.12–2.18 Å
N ×1 at 0.0345 0.0458 0.7710; neighbours 4 Hf at 2.08–2.20 Å
N ×1 at 0.2298 0.4546 0.9918; neighbours 4 Hf at 2.09–2.21 Å
N ×1 at 0.9656 0.9531 0.2221; neighbours 4 Hf at 2.10–2.22 Å
N ×1 at 0.4622 0.7336 0.5113; neighbours 4 Hf at 2.07–2.25 Å
N ×1 at 0.7243 0.2356 0.2712; neighbours 4 Hf at 2.09–2.20 Å
N ×1 at 0.9868 0.5326 0.7607; neighbours 4 Hf at 2.14–2.21 Å
N ×1 at 0.7711 0.7291 0.7386; neighbours 4 Hf at 2.08–2.19 Å
N ×1 at 0.2379 0.7715 0.2243; neighbours 4 Hf at 2.09–2.17 Å
N ×1 at 0.0482 0.2736 0.5313; neighbours 4 Hf at 2.09–2.17 Å
N ×1 at 0.4536 0.4826 0.7249; neighbours 4 Hf at 2.09–2.25 Å
N ×1 at 0.2611 0.9872 0.0342; neighbours 4 Hf at 2.09–2.19 Å
N ×1 at 0.7273 0.9687 0.4570; neighbours 4 Hf at 2.13–2.17 Å
N ×1 at 0.5128 0.7754 0.0426; neighbours 4 Hf at 2.12–2.20 Å
O ×1 at 0.7367 0.0142 0.9620; neighbours 4 Hf at 2.16–2.24 Å
O ×1 at 0.5512 0.5120 0.2797; neighbours 4 Hf at 2.15–2.31 Å
O ×1 at 0.7554 0.2273 0.7738; neighbours 4 Hf at 2.16–2.29 Å
O ×1 at 0.9502 0.7225 0.4647; neighbours 4 Hf at 2.14–2.28 Å
O ×1 at 0.2335 0.2759 0.2639; neighbours 4 Hf at 2.18–2.25 Å
O ×1 at 0.7737 0.5461 0.0116; neighbours 4 Hf at 2.13–2.28 Å
O ×1 at 0.5346 0.2615 0.4871; neighbours 4 Hf at 2.17–2.25 Å
O ×1 at 0.2702 0.7645 0.7257; neighbours 4 Hf at 2.16–2.22 Å
Volume 63.3 Å³ per formula unit, formation energy -276 kcal/mol

### MgYAu
Space group P-62m (No. 189), 9 atoms in the conventional cell
Cell: a = 7.497 Å, c = 4.081 Å
Y ×3 at 0.5884 0.0000 0.5000; neighbours 5 Au at 3.05–3.09 Å, 6 Mg at 3.27–3.38 Å, 6 Y at 3.92–4.08 Å
Mg ×3 at 0.2468 0.0000 0.0000; neighbours 4 Au at 2.75–2.88 Å, 2 Mg at 3.20 Å, 6 Y at 3.27–3.38 Å
Au ×2 at 0.3333 0.6667 0.0000; neighbours 3 Mg at 2.88 Å, 6 Y at 3.05 Å
Au ×1 at 0.0000 0.0000 0.5000; neighbours 6 Mg at 2.75 Å, 3 Y at 3.09 Å
Volume 66.2 Å³ per formula unit, formation energy -48 kcal/mol